Relaxed crystal structures (computed, from a machine-learned potential, ±5 kJ/mol per atom)

MgCr2Cl4O4
Space group P1 (No. 1), 11 atoms in the conventional cell
Cell: a = 5.216 Å, b = 6.391 Å, c = 6.841 Å, α = 75.63 °, β = 89.63 °, γ = 89.33 °
Mg ×1 at 0.0535 0.8451 0.3946; neighbours 2 O at 2.00–2.03 Å, 4 Cl at 2.47–2.69 Å
Cr ×1 at 0.6764 0.6265 0.7268; neighbours 2 O at 1.57–1.65 Å, 2 Cl at 2.16–2.25 Å
Cr ×1 at 0.1962 0.3659 0.2798; neighbours 2 O at 1.57–1.64 Å, 2 Cl at 2.21–2.24 Å
Cl ×1 at 0.5587 0.8345 0.9163; neighbours 1 Cr at 2.16 Å
Cl ×1 at 0.0547 0.1511 0.0915; neighbours 1 Cr at 2.24 Å, 1 Mg at 2.47 Å
Cl ×1 at 0.5393 0.8163 0.4219; neighbours 1 Cr at 2.25 Å, 2 Mg at 2.54–2.69 Å
Cl ×1 at 0.0618 0.1490 0.5651; neighbours 1 Cr at 2.21 Å, 1 Mg at 2.50 Å
O ×1 at 0.5436 0.3998 0.7856; neighbours 1 Cr at 1.57 Å
O ×1 at 0.0563 0.6007 0.2595; neighbours 1 Cr at 1.64 Å, 1 Mg at 2.00 Å
O ×1 at 0.9828 0.6402 0.6665; neighbours 1 Cr at 1.65 Å, 1 Mg at 2.03 Å
O ×1 at 0.4971 0.3579 0.2839; neighbours 1 Cr at 1.57 Å
Volume 220.9 Å³ per formula unit, formation energy -1655 kJ/mol

Ba17Al3O7
Space group P4_2/ncm (No. 138), 108 atoms in the conventional cell, origin choice 2
Cell: a = 14.977 Å, c = 18.055 Å
Ba ×4 at 0.2500 0.2500 0.1431; neighbours 3 O at 2.70–2.80 Å
Ba ×8 at 0.3876 0.1124 0.9827; neighbours 2 O at 2.91 Å
Ba ×16 at 0.0258 0.7479 0.2977; neighbours 2 O at 2.94–3.01 Å, 1 Al at 3.47 Å
Ba ×8 at 0.5675 0.9325 0.4140; neighbours 1 O at 2.61 Å
Ba ×16 at 0.4018 0.7502 0.0924; neighbours 1 O at 2.81 Å, 1 Al at 3.64 Å
Ba ×8 at 0.9850 0.9850 0.6917; neighbours 3 O at 2.98–3.13 Å
Ba ×8 at 0.1345 0.3655 0.3704; neighbours 3 O at 2.69–2.77 Å
Al ×8 at 0.8357 0.8357 0.7013; neighbours 4 O at 1.77–1.81 Å
Al ×4 at 0.2500 0.7500 0.7500; neighbours 8 Ba at 3.47–3.64 Å
O ×16 at 0.2979 0.0671 0.8449; neighbours 1 Al at 1.77 Å, 5 Ba at 2.69–3.01 Å
O ×4 at 0.7500 0.7500 0.2016; neighbours 2 Al at 1.81 Å, 3 Ba at 2.77–2.80 Å
O ×8 at 0.1348 0.1348 0.2072; neighbours 1 Al at 1.77 Å, 5 Ba at 2.61–3.13 Å
Volume 1012.5 Å³ per formula unit, formation energy -3791 kJ/mol

CsKMg6
Space group Pmn2_1 (No. 31), 16 atoms in the conventional cell
Cell: a = 4.978 Å, b = 5.873 Å, c = 20.358 Å
Cs ×2 at 0.5000 0.9892 0.2581; neighbours 9 Mg at 3.88–4.41 Å, 4 K at 4.52–4.59 Å, 4 Cs at 4.98–5.87 Å
K ×2 at 0.0000 0.4988 0.3778; neighbours 6 Mg at 3.63–4.12 Å, 4 Cs at 4.52–4.59 Å, 2 K at 4.98 Å
Mg ×2 at 0.5000 0.2157 0.0554; neighbours 8 Mg at 2.94–3.42 Å, 1 K at 3.99 Å, 1 Cs at 4.34 Å
Mg ×2 at 0.5000 0.7155 0.0649; neighbours 8 Mg at 2.94–3.44 Å, 1 K at 4.01 Å, 1 Cs at 4.25 Å
Mg ×2 at 0.5000 0.5260 0.5076; neighbours 7 Mg at 3.07–3.09 Å, 2 K at 3.63 Å
Mg ×2 at 0.5000 0.0261 0.4638; neighbours 5 Mg at 3.02–3.42 Å, 2 K at 4.12 Å, 1 Cs at 4.19 Å
Mg ×2 at 0.0000 0.4748 0.1585; neighbours 5 Mg at 3.07–3.44 Å, 4 Cs at 4.29–4.41 Å
Mg ×2 at 0.0000 0.9751 0.1120; neighbours 7 Mg at 3.02–3.09 Å, 2 Cs at 3.88 Å
Volume 297.6 Å³ per formula unit, formation energy 115 kJ/mol